Relaxed crystal structures (calculated, ±0.7 kcal/mol per atom)

B2O
Space group P-1 (No. 2), 6 atoms in the conventional cell
Cell: a = 2.303 Å, b = 3.161 Å, c = 9.774 Å, α = 81.32 °, β = 89.74 °, γ = 68.64 °
B ×2 at 0.0298 0.9437 0.4158; neighbours 2 O at 1.36 Å, 1 B at 1.73 Å
B ×2 at 0.3590 0.2818 0.0001; neighbours 3 B at 1.66–1.72 Å
O ×2 at 0.5659 0.8739 0.3475; neighbours 2 B at 1.36 Å
Volume 32.7 Å³ per formula unit, formation energy -69 kcal/mol

B6O
Space group R-3m (No. 166), 42 atoms in the conventional cell
Cell: a = 5.358 Å, c = 12.259 Å
B ×18 at 0.8244 0.1756 0.9737; neighbours 1 O at 1.48 Å, 5 B at 1.75–1.81 Å
B ×18 at 0.7773 0.2227 0.2208; neighbours 6 B at 1.69–1.81 Å
O ×6 at 0.6667 0.3333 0.7119; neighbours 3 B at 1.48 Å
Volume 50.8 Å³ per formula unit, formation energy -126 kcal/mol

B84O11
Space group P1 (No. 1), 95 atoms in the conventional cell
Cell: a = 7.798 Å, b = 8.595 Å, c = 12.462 Å, α = 90.96 °, β = 97.40 °, γ = 111.53 °
B: neighbours 1 to 7 B at 1.60–2.01 Å, 0 to 2 O at 1.32–1.58 Å
O: neighbours 2 to 3 B at 1.32–1.58 Å
Volume 768.6 Å³ per formula unit, formation energy -105 kcal/mol

B8O
Space group Cm (No. 8), 54 atoms in the conventional cell
Cell: a = 8.756 Å, b = 5.281 Å, c = 9.089 Å, β = 110.18 °
B ×4 at 0.1647 0.3338 0.5017; neighbours 6 B at 1.68–1.80 Å
B ×4 at 0.6695 0.3301 0.9970; neighbours 6 B at 1.68–1.82 Å
B ×2 at 0.1658 0.5000 0.6697; neighbours 6 B at 1.67–1.83 Å
B ×2 at 0.1679 0.0000 0.1664; neighbours 6 B at 1.70–1.80 Å
B ×4 at 0.8340 0.1702 0.9925; neighbours 6 B at 1.68–1.81 Å
B ×4 at 0.8299 0.6661 0.5081; neighbours 6 B at 1.68–1.84 Å
B ×2 at 0.8351 0.0000 0.8266; neighbours 6 B at 1.67–1.84 Å
B ×2 at 0.8290 0.5000 0.3366; neighbours 6 B at 1.70–1.81 Å
B ×4 at 0.9649 0.7181 0.8892; neighbours 5 B at 1.77–1.84 Å
B ×4 at 0.9573 0.2366 0.4010; neighbours 1 O at 1.47 Å, 5 B at 1.74–1.80 Å
B ×2 at 0.9626 0.5000 0.6839; neighbours 5 B at 1.78–1.84 Å
B ×2 at 0.9598 0.0000 0.1593; neighbours 1 O at 1.49 Å, 5 B at 1.75–1.80 Å
B ×4 at 0.5380 0.2615 0.6051; neighbours 1 O at 1.46 Å, 5 B at 1.74–1.80 Å
B ×4 at 0.5395 0.7658 0.0969; neighbours 1 O at 1.46 Å, 5 B at 1.75–1.79 Å
B ×2 at 0.5419 0.5000 0.8358; neighbours 1 O at 1.44 Å, 5 B at 1.75–1.78 Å
B ×2 at 0.5364 0.0000 0.3379; neighbours 1 O at 1.47 Å, 5 B at 1.74–1.81 Å
O ×2 at 0.9269 0.0000 0.3091; neighbours 3 B at 1.47 Å
O ×2 at 0.5750 0.5000 0.6907; neighbours 3 B at 1.44 Å
O ×2 at 0.5665 0.0000 0.1884; neighbours 3 B at 1.46 Å
Volume 65.7 Å³ per formula unit, formation energy -121 kcal/mol

B2O3
Space group P1 (No. 1), 100 atoms in the conventional cell
Cell: a = 9.795 Å, b = 10.726 Å, c = 11.271 Å, α = 96.43 °, β = 101.55 °, γ = 91.15 °
B: neighbours 3 to 4 O at 1.32–1.51 Å
O: neighbours 2 to 3 B at 1.32–1.51 Å
Volume 57.6 Å³ per formula unit, formation energy -297 kcal/mol

B2O3
Space group Cmc2_1 (No. 36), 20 atoms in the conventional cell
Cell: a = 7.773 Å, b = 4.589 Å, c = 4.112 Å
B ×8 at 0.1649 0.1598 0.5680; neighbours 4 O at 1.38–1.51 Å
O ×4 at 0.5000 0.7491 0.4976; neighbours 2 B at 1.38 Å
O ×8 at 0.7920 0.8691 0.4195; neighbours 3 B at 1.49–1.51 Å
Volume 36.7 Å³ per formula unit, formation energy -309 kcal/mol